Relaxed crystal structures (calculated, machine-learned potential, ±0.05 eV per atom)

K3CeBr6
Space group Fm-3m (No. 225), 40 atoms in the conventional cell
Cell: a = 11.802 Å
K ×8 at 0.2500 0.7500 0.7500; neighbours 12 Br at 4.17 Å
K ×4 at 0.5000 0.0000 0.5000; neighbours 6 Br at 3.04 Å
Ce ×4 at 0.0000 0.5000 0.0000; neighbours 6 Br at 2.86 Å
Br ×24 at 0.2424 0.0000 0.5000; neighbours 1 Ce at 2.86 Å, 5 K at 3.04–4.17 Å
Volume 411.0 Å³ per formula unit, formation energy −19.73 eV per formula unit
Same arrangement of atoms: Rb3SbBr6, Na3RhF6, K3TmCl6, Rb3TlBr6

Ti10CrSb5
Space group I422 (No. 97), 32 atoms in the conventional cell
Cell: a = 10.435 Å, c = 5.259 Å
Ti ×4 at 0.5000 0.0000 0.5000; neighbours 10 Ti at 2.63–3.34 Å, 4 Sb at 2.74 Å
Ti ×16 at 0.5753 0.7181 0.7621; neighbours 1 Cr at 2.71 Å, 5 Sb at 2.77–3.10 Å, 9 Ti at 2.95–3.47 Å
Cr ×2 at 0.0000 0.0000 0.5000; neighbours 2 Sb at 2.63 Å, 8 Ti at 2.71 Å
Sb ×8 at 0.6633 0.1633 0.7500; neighbours 10 Ti at 2.74–3.10 Å
Sb ×2 at 0.0000 0.0000 0.0000; neighbours 2 Cr at 2.63 Å, 8 Ti at 2.77 Å
Volume 286.3 Å³ per formula unit, formation energy −8.55 eV per formula unit
Same arrangement of atoms: W10Si5Ge, Hf10VSb5, La10ZnPb5

Ba3P2Se8
Space group P2_1/c (No. 14), 52 atoms in the conventional cell
Cell: a = 17.962 Å, b = 6.854 Å, c = 12.166 Å, β = 90.19 °
Ba ×4 at 0.5781 0.5055 0.3523; neighbours 10 Se at 3.27–4.27 Å
Ba ×4 at 0.0763 0.9834 0.8268; neighbours 10 Se at 3.32–4.17 Å
Ba ×4 at 0.2449 0.4304 0.9727; neighbours 10 Se at 3.29–4.00 Å
P ×4 at 0.1384 0.0187 0.1673; neighbours 4 Se at 2.19 Å
P ×4 at 0.3606 0.5441 0.3320; neighbours 4 Se at 2.20 Å
Se ×4 at 0.4082 0.2326 0.8930; neighbours 1 P at 2.21 Å, 4 Ba at 3.38–3.50 Å
Se ×4 at 0.7511 0.6404 0.2994; neighbours 1 P at 2.19 Å, 3 Ba at 3.31–3.41 Å
Se ×4 at 0.0801 0.4902 0.8262; neighbours 1 P at 2.20 Å, 4 Ba at 3.37–3.47 Å
Se ×4 at 0.4309 0.7804 0.3967; neighbours 1 P at 2.20 Å, 4 Ba at 3.29–4.00 Å
Se ×4 at 0.8789 0.2671 0.9091; neighbours 1 P at 2.19 Å, 4 Ba at 3.33–4.17 Å
Se ×4 at 0.9206 0.7329 0.4352; neighbours 1 P at 2.20 Å, 4 Ba at 3.36–3.74 Å
Se ×4 at 0.7491 0.4136 0.5915; neighbours 1 P at 2.20 Å, 4 Ba at 3.32–4.27 Å
Se ×4 at 0.3749 0.9554 0.6528; neighbours 1 P at 2.20 Å, 3 Ba at 3.27–3.79 Å
Volume 374.4 Å³ per formula unit, formation energy −16.99 eV per formula unit

Li4V3P8O29
Space group P1 (No. 1), 88 atoms in the conventional cell
Cell: a = 9.505 Å, b = 9.524 Å, c = 13.896 Å, α = 86.13 °, β = 86.33 °, γ = 60.78 °
Li: neighbours 4 to 5 O at 1.85–2.33 Å
V: neighbours 6 O at 1.74–2.00 Å
P: neighbours 4 O at 1.46–1.62 Å
O: neighbours 1 to 2 P at 1.46–1.62 Å, 0 to 2 Li at 1.85–2.33 Å, 0 to 1 V at 1.74–2.00 Å
Volume 547.3 Å³ per formula unit, formation energy −106.41 eV per formula unit